Crystal structures (computed, from a machine-learned potential, ±0.05 eV per atom)

Cd2PdP4O8
Space group P1 (No. 1), 30 atoms in the conventional cell
Cell: a = 8.179 Å, b = 8.184 Å, c = 8.728 Å, α = 67.15 °, β = 67.09 °, γ = 86.77 °
Cd ×1; neighbours 5 O at 2.22–2.26 Å
Cd ×1; neighbours 5 O at 2.22–2.27 Å
Cd ×1; neighbours 6 O at 2.18–2.56 Å
Cd ×1; neighbours 6 O at 2.18–2.55 Å
P ×1; neighbours 2 O at 1.50–1.54 Å, 1 Pd at 2.24 Å
P ×1; neighbours 2 O at 1.50 Å
P ×1; neighbours 2 O at 1.52 Å, 1 Pd at 2.22 Å
P ×1; neighbours 2 O at 1.50 Å
P ×1; neighbours 2 O at 1.50 Å, 1 Pd at 2.27 Å
P ×1; neighbours 2 O at 1.50–1.54 Å, 1 Pd at 2.25 Å
P ×1; neighbours 2 O at 1.50 Å, 1 Pd at 2.27 Å
P ×1; neighbours 2 O at 1.52 Å, 1 Pd at 2.22 Å
Pd ×1; neighbours 3 P at 2.22–2.27 Å
Pd ×1; neighbours 3 P at 2.22–2.27 Å
O ×1; neighbours 1 P at 1.50 Å, 1 Cd at 2.22 Å
O ×1; neighbours 1 P at 1.52 Å, 2 Cd at 2.28–2.56 Å
O ×1; neighbours 1 P at 1.50 Å, 1 Cd at 2.26 Å
O ×1; neighbours 1 P at 1.52 Å, 2 Cd at 2.28–2.55 Å
O ×1; neighbours 1 P at 1.50 Å, 1 Cd at 2.23 Å
O ×1; neighbours 1 P at 1.50 Å, 1 Cd at 2.22 Å
O ×1; neighbours 1 P at 1.50 Å, 1 Cd at 2.23 Å
O ×1; neighbours 1 P at 1.50 Å, 1 Cd at 2.26 Å
O ×1; neighbours 1 P at 1.54 Å, 2 Cd at 2.25–2.34 Å
O ×1; neighbours 1 P at 1.50 Å, 1 Cd at 2.18 Å
O ×1; neighbours 1 P at 1.53 Å, 2 Cd at 2.27–2.35 Å
O ×1; neighbours 1 P at 1.50 Å, 1 Cd at 2.18 Å
O ×1; neighbours 1 P at 1.51 Å, 1 Cd at 2.22 Å
O ×1; neighbours 1 P at 1.54 Å, 2 Cd at 2.25–2.34 Å
O ×1; neighbours 1 P at 1.51 Å, 1 Cd at 2.22 Å
O ×1; neighbours 1 P at 1.53 Å, 2 Cd at 2.26–2.35 Å
Volume 246.4 Å³ per formula unit, formation energy -23.62 eV per formula unit

---

MgCu2HgSnS4
Space group I222 (No. 23), 18 atoms in the conventional cell
Cell: a = 6.018 Å, b = 6.488 Å, c = 9.694 Å
Mg ×2; neighbours 4 S at 2.50 Å
Cu ×4; neighbours 4 S at 2.38–2.50 Å
Sn ×2; neighbours 4 S at 2.79 Å
Hg ×2; neighbours 4 S at 2.55 Å
S ×8; neighbours 2 Cu at 2.38–2.50 Å, 1 Mg at 2.50 Å, 1 Hg at 2.55 Å, 1 Sn at 2.79 Å
Volume 189.3 Å³ per formula unit, formation energy -3.53 eV per formula unit

---

BC7
Space group R3m (No. 160), 24 atoms in the conventional cell
Cell: a = 2.524 Å, c = 25.454 Å
B ×3; neighbours 4 C at 1.60–1.63 Å
C ×3; neighbours 4 C at 1.53–1.55 Å
C ×3; neighbours 3 C at 1.55 Å, 1 B at 1.60 Å
C ×3; neighbours 4 C at 1.50–1.55 Å
C ×3; neighbours 1 C at 1.50 Å, 3 B at 1.63 Å
C ×3; neighbours 4 C at 1.54 Å
C ×3; neighbours 4 C at 1.54 Å
C ×3; neighbours 4 C at 1.53 Å
Volume 46.8 Å³ per formula unit, formation energy 1.20 eV per formula unit

NaPd2Cd polymorphs (±7 meV/atom)

a) I4/mmm, 66.2 Å³ per formula unit, energy above the lowest 0 meV/atom; a = 4.548 Å, c = 6.402 Å
   Na (0.500, 0.500, 0.500): 8 Pd at 2.78 Å, 6 Cd at 3.20–3.22 Å
   Cd (0.000, 0.000, 0.500): 8 Pd at 2.78 Å, 6 Na at 3.20–3.22 Å
   Pd (0.500, 0.000, 0.750): 4 Na at 2.78 Å, 4 Cd at 2.78 Å, 6 Pd at 3.20–3.22 Å
b) Fm-3m, 66.2 Å³ per formula unit, energy above the lowest 0 meV/atom; a = 6.422 Å
   Na (0.500, 0.500, 0.500): 8 Pd at 2.78 Å, 6 Cd at 3.21 Å
   Cd (0.000, 0.500, 0.500): 8 Pd at 2.78 Å, 6 Na at 3.21 Å
   Pd (0.750, 0.750, 0.750): 4 Na at 2.78 Å, 4 Cd at 2.78 Å, 6 Pd at 3.21 Å

XPd2Cd (Fm-3m), X = Pm, Sm, Gd, Tb, Dy, Tm and Lu (±5 kJ/mol per atom)

| compound | a (Å) | volume per formula unit (Å³) | formation energy from the elements (kJ/mol) |
| --- | --- | --- | --- |
| PmPd2Cd | 6.770 | 77.6 | -280 |
| SmPd2Cd | 6.750 | 76.9 | -282 |
| GdPd2Cd | 6.716 | 75.7 | -288 |
| TbPd2Cd | 6.694 | 75.0 | -297 |
| DyPd2Cd | 6.672 | 74.2 | -305 |
| TmPd2Cd | 6.624 | 72.7 | -315 |
| LuPd2Cd | 6.592 | 71.6 | -314 |